# Ternary iodides from LaI3 and iodides of the alkaline earth metals (calculated, ±0.05 eV)

element  reaction              energy per formula unit of product (eV)
Mg       MgI2 + LaI3 → MgLaI5  0.14
Ca       CaI2 + LaI3 → CaLaI5  0.23
Sr       SrI2 + LaI3 → SrLaI5  0.34
Ba       BaI2 + LaI3 → BaLaI5  0.22

# Ternary oxides from MnO2 and oxides of the alkaline earth metals (±5 kcal/mol)

element,reaction,reaction energy per formula unit formed (kcal/mol)
Mg,2 MgO + 3 MnO2 ⟶ Mg2Mn3O8,-14
Ca,2 CaO + 3 MnO2 ⟶ Ca2Mn3O8,-44
Ba,2 BaO + 3 MnO2 ⟶ Ba2Mn3O8,-23

# Ternary oxides from MnO2 and oxides of the alkaline earth metals (±30 kJ/mol)

element  reaction                    energy per formula unit of product (kJ/mol)  change in volume (%)
Ca       4 CaO + 3 MnO2 ⟶ Ca4Mn3O10  -195                                         -4.7
Sr       4 SrO + 3 MnO2 ⟶ Sr4Mn3O10  -374                                         -3.5
Ba       4 BaO + 3 MnO2 ⟶ Ba4Mn3O10  -516                                         -6.1